## Crystal structures of Al8SiO14 (computed, ±7 meV/atom)

A) Pnma, 255.2 Å³ per formula unit, relative energy 0 meV/atom
   Al: 4 to 6 O at 1.71–2.00 Å
   Si: 4 O at 1.62–1.66 Å
   O: 2 to 3 Al at 1.71–2.00 Å, 0 to 1 Si at 1.62–1.66 Å
B) P1, 262.8 Å³ per formula unit, relative energy 137 meV/atom
   Al: 4 to 5 O at 1.67–2.27 Å
   Si: 5 O at 1.59–1.90 Å
   O: 1 to 4 Al at 1.67–2.27 Å, 0 to 1 Si at 1.59–1.90 Å
C) Pmc2_1, 256.7 Å³ per formula unit, relative energy 26 meV/atom
   Al: 4 to 6 O at 1.68–2.18 Å
   Si: 4 O at 1.59–1.69 Å
   O: 0 to 2 Si at 1.59–1.69 Å, 1 to 3 Al at 1.68–2.18 Å

## Crystal structures of Al8Ta6O27F (±30 kJ/mol)

A) P1, 424.5 Å³ per formula unit, relative energy 18.1 kJ/mol; a = 7.338 Å, b = 8.592 Å, c = 8.664 Å, α = 63.5 °, β = 65.0 °, γ = 65.1 °
   Ta: 6 O at 1.88–2.12 Å
   Al: 5 to 6 O at 1.80–2.11 Å, 0 to 1 F at 1.93–1.96 Å
   O: 0 to 3 Ta at 1.88–2.12 Å, 0 to 3 Al at 1.80–2.11 Å
   F: 3 Al at 1.93–1.96 Å
B) P1, 422.7 Å³ per formula unit, relative energy 0.0 kJ/mol; a = 7.357 Å, b = 8.628 Å, c = 8.628 Å, α = 95.2 °, β = 115.2 °, γ = 115.2 °
   Ta: 6 O at 1.89–2.10 Å
   Al: 5 to 6 O at 1.82–1.99 Å, 0 to 1 F at 1.95 Å
   O: 0 to 3 Ta at 1.89–2.10 Å, 0 to 3 Al at 1.82–1.99 Å
   F: 3 Al at 1.95 Å

## Crystal structures of AlAsO4 (±0.9 kcal/mol)

1) P3_121, 81.0 Å³ per formula unit, energy above the lowest 0.0 kcal/mol
   Al: 4 O at 1.74 Å
   As: 4 O at 1.66 Å
   O: 1 As at 1.66 Å, 1 Al at 1.75 Å
   O: 1 As at 1.67 Å, 1 Al at 1.74 Å

2) I-4, 96.4 Å³ per formula unit, energy above the lowest 2.5 kcal/mol
   Al: 4 O at 1.74 Å
   As: 4 O at 1.66 Å
   O: 1 As at 1.66 Å, 1 Al at 1.74 Å